Crystal structures (computed, ±1.2 kcal/mol per atom)

### Li2Si3O7
Space group Pbcm (No. 57), 48 atoms in the conventional cell
Cell: a = 5.948 Å, b = 4.849 Å, c = 19.618 Å
Li ×8 at 0.8551 0.0594 0.0437; neighbours 4 O at 1.90–2.02 Å
Si ×8 at 0.6465 0.9455 0.6041; neighbours 4 O at 1.57–1.65 Å
Si ×4 at 0.8484 0.9179 0.7500; neighbours 4 O at 1.60 Å
O ×8 at 0.8399 0.0462 0.9448; neighbours 1 Si at 1.57 Å, 3 Li at 1.90–1.94 Å
O ×8 at 0.5885 0.6182 0.9100; neighbours 2 Si at 1.65 Å, 1 Li at 2.02 Å
O ×8 at 0.2998 0.0141 0.3160; neighbours 2 Si at 1.60 Å
O ×4 at 0.9234 0.9013 0.2500; neighbours 2 Si at 1.61 Å
Volume 141.5 Å³ per formula unit, formation energy -838 kcal/mol

### YBi3Ru4O14
Space group R-3m (No. 166), 66 atoms in the conventional cell
Cell: a = 7.210 Å, c = 17.761 Å
Y ×3 at 0.6667 0.3333 0.8333; neighbours 8 O at 2.15–2.48 Å
Bi ×9 at 0.5000 0.0000 0.0000; neighbours 8 O at 2.23–2.51 Å
Ru ×3 at 0.3333 0.6667 0.6667; neighbours 6 O at 1.98 Å
Ru ×9 at 0.1667 0.3333 0.8333; neighbours 6 O at 1.99 Å
O ×6 at 0.6667 0.3333 0.7120; neighbours 1 Y at 2.15 Å, 3 Bi at 2.23 Å
O ×18 at 0.1360 0.8640 0.9430; neighbours 2 Ru at 1.98 Å, 2 Bi at 2.51 Å
O ×18 at 0.8616 0.1384 0.8064; neighbours 2 Ru at 1.99 Å, 1 Y at 2.48 Å, 1 Bi at 2.51 Å
Volume 266.6 Å³ per formula unit, formation energy -725 kcal/mol

### YCr2Al20
Space group Fd-3m (No. 227), 184 atoms in the conventional cell, origin choice 2
Cell: a = 14.367 Å
Y ×8 at 0.3750 0.8750 0.3750; neighbours 16 Al at 3.11–3.19 Å
Al ×48 at 0.3750 0.8750 0.7372; neighbours 2 Cr at 2.55 Å, 10 Al at 2.68–2.81 Å
Al ×96 at 0.1741 0.8086 0.3086; neighbours 8 Al at 2.68–2.89 Å, 1 Cr at 2.77 Å, 1 Y at 3.19 Å
Al ×16 at 0.5000 0.7500 0.2500; neighbours 2 Y at 3.11 Å
Cr ×16 at 0.5000 0.7500 0.7500; neighbours 12 Al at 2.55–2.77 Å
Volume 370.7 Å³ per formula unit, formation energy -79 kcal/mol

### GdPt
Space group Pnma (No. 62), 8 atoms in the conventional cell
Cell: a = 7.103 Å, b = 4.452 Å, c = 5.610 Å
Gd ×4 at 0.6815 0.7500 0.6398; neighbours 7 Pt at 2.90–3.05 Å, 10 Gd at 3.71–4.45 Å
Pt ×4 at 0.5430 0.7500 0.1528; neighbours 2 Pt at 2.87 Å, 7 Gd at 2.90–3.05 Å
Volume 44.3 Å³ per formula unit, formation energy -54 kcal/mol

### KTbO3
Space group Pm-3m (No. 221), 5 atoms in the conventional cell
Cell: a = 4.240 Å
K ×1 at 0.5000 0.5000 0.5000; neighbours 12 O at 3.00 Å
Tb ×1 at 0.0000 0.0000 0.0000; neighbours 6 O at 2.12 Å
O ×3 at 0.0000 0.0000 0.5000; neighbours 2 Tb at 2.12 Å, 4 K at 3.00 Å
Volume 76.2 Å³ per formula unit, formation energy -268 kcal/mol

### Rb3GaCl6
Space group Fm-3m (No. 225), 40 atoms in the conventional cell
Cell: a = 10.681 Å
Rb ×8 at 0.7500 0.2500 0.2500; neighbours 12 Cl at 3.79 Å
Rb ×4 at 0.0000 0.0000 0.5000; neighbours 6 Cl at 3.00 Å
Ga ×4 at 0.5000 0.0000 0.5000; neighbours 6 Cl at 2.35 Å
Cl ×24 at 0.7196 0.0000 0.5000; neighbours 1 Ga at 2.35 Å, 5 Rb at 3.00–3.79 Å
Volume 304.7 Å³ per formula unit, formation energy -437 kcal/mol